Relaxed crystal structures (computed, ±0.05 eV per atom)

### Be12Ti
Space group I4/mmm (No. 139), 26 atoms in the conventional cell
Cell: a = 7.314 Å, c = 4.156 Å
Ti ×2 at 0.5000 0.5000 0.5000; neighbours 20 Be at 2.57–2.79 Å
Be ×8 at 0.2500 0.2500 0.7500; neighbours 10 Be at 2.08–2.23 Å, 2 Ti at 2.79 Å
Be ×8 at 0.0000 0.3511 0.0000; neighbours 9 Be at 2.18–2.34 Å, 1 Ti at 2.57 Å
Be ×8 at 0.0000 0.7828 0.5000; neighbours 10 Be at 2.12–2.34 Å, 2 Ti at 2.62 Å
Volume 111.1 Å³ per formula unit, formation energy -1.85 eV per formula unit
Same arrangement of atoms: TbZn12, HoZn12, Be12Mo, Mg12La

### BeTi4
Space group P-1 (No. 2), 10 atoms in the conventional cell
Cell: a = 5.185 Å, b = 5.191 Å, c = 6.691 Å, α = 76.33 °, β = 76.00 °, γ = 65.64 °
Ti ×2 at 0.7985 0.2893 0.2754; neighbours 3 Be at 2.64–3.14 Å, 11 Ti at 2.74–3.98 Å
Ti ×2 at 0.3316 0.3418 0.1007; neighbours 3 Be at 2.45–2.84 Å, 12 Ti at 2.78–3.68 Å
Ti ×2 at 0.2915 0.8067 0.2728; neighbours 3 Be at 2.64–3.09 Å, 12 Ti at 2.74–3.98 Å
Ti ×2 at 0.2457 0.2477 0.5382; neighbours 1 Be at 2.47 Å, 13 Ti at 2.81–3.68 Å
Be ×2 at 0.8692 0.8737 0.0795; neighbours 1 Be at 2.19 Å, 10 Ti at 2.45–3.14 Å
Volume 78.6 Å³ per formula unit, formation energy 0.19 eV per formula unit